Relaxed crystal structures (computed, ±0.03 eV/atom)

### MgMn2O2F2
Space group Amm2 (No. 38), 14 atoms in the conventional cell
Cell: a = 3.187 Å, b = 6.319 Å, c = 9.359 Å
Mg ×2 at 0.0000 0.0000 0.3209
Mn ×2 at 0.0000 0.0000 0.9427
Mn ×2 at 0.5000 0.0000 0.5651
O ×4 at 0.0000 0.1996 0.4823
F ×2 at 0.5000 0.0000 0.2141
F ×2 at 0.5000 0.0000 0.7843
Volume 94.2 Å³ per formula unit, formation energy -2.512 eV/atom

### ZnAu2Cl8O2
Space group P-1 (No. 2), 52 atoms in the conventional cell
Cell: a = 7.758 Å, b = 12.510 Å, c = 13.870 Å, α = 90.19 °, β = 95.48 °, γ = 90.02 °
Zn ×2 at 0.4998 0.7468 0.5077
Zn ×2 at 0.5003 0.7533 0.0076
Au ×2 at 0.5837 0.5211 0.3771
Au ×2 at 0.5824 0.9781 0.8767
Au ×2 at 0.2619 0.9756 0.4962
Au ×2 at 0.2619 0.5243 0.9968
Cl ×2 at 0.3344 0.6034 0.4184
Cl ×2 at 0.3338 0.8958 0.9189
Cl ×2 at 0.7270 0.6765 0.4153
Cl ×2 at 0.7262 0.8231 0.9143
Cl ×2 at 0.8324 0.4464 0.3389
Cl ×2 at 0.8304 0.0529 0.8376
Cl ×2 at 0.4349 0.3642 0.3454
Cl ×2 at 0.4331 0.1347 0.8457
Cl ×2 at 0.4069 0.8816 0.3859
Cl ×2 at 0.4068 0.6171 0.8861
Cl ×2 at 0.2525 0.8212 0.5825
Cl ×2 at 0.2538 0.6795 0.0829
Cl ×2 at 0.1254 0.0634 0.6098
Cl ×2 at 0.1253 0.4377 0.1105
Cl ×2 at 0.2822 0.1290 0.4079
Cl ×2 at 0.2811 0.3701 0.9086
O ×2 at 0.0502 0.7110 0.2791
O ×2 at 0.0514 0.7859 0.7798
O ×2 at 0.9451 0.7691 0.2362
O ×2 at 0.9426 0.7311 0.7356
Volume 335.0 Å³ per formula unit, formation energy -0.520 eV/atom

* * *

Relaxed crystal structures (±0.03 eV per atom)

K2Ta15O32
Space group R-3 (No. 148), 147 atoms in the conventional cell
Cell: a = 7.773 Å, c = 35.581 Å
K ×6 at 0.3333 0.6667 0.8066
Ta ×3 at 0.6667 0.3333 0.8333
Ta ×18 at 0.8050 0.0653 0.7667
Ta ×18 at 0.3531 0.8822 0.6994
Ta ×6 at 0.6667 0.3333 0.6961
O ×18 at 0.6571 0.1214 0.8012
O ×18 at 0.7639 0.8219 0.7913
O ×6 at 0.0000 0.0000 0.7370
O ×18 at 0.5678 0.8752 0.7336
O ×18 at 0.4286 0.1715 0.9999
O ×18 at 0.4903 0.3955 0.9382
Volume 620.6 Å³ per formula unit, formation energy -142.32 eV per formula unit

---

Cd4Te6Cl6O13
Space group P-1 (No. 2), 58 atoms in the conventional cell
Cell: a = 7.869 Å, b = 9.881 Å, c = 13.864 Å, α = 75.38 °, β = 74.10 °, γ = 89.98 °
Cd ×2 at 0.9069 0.3533 0.4644
Cd ×2 at 0.8918 0.8448 0.9629
Cd ×2 at 0.5925 0.6447 0.5393
Cd ×2 at 0.6052 0.1565 0.0382
Te ×2 at 0.6993 0.9985 0.3938
Te ×2 at 0.7540 0.4418 0.2401
Te ×2 at 0.4486 0.7294 0.3146
Te ×2 at 0.0153 0.3212 0.7127
Te ×2 at 0.1380 0.0033 0.3907
Te ×2 at 0.7175 0.5590 0.7608
Cl ×2 at 0.6825 0.0394 0.8856
Cl ×2 at 0.5176 0.1938 0.2162
Cl ×2 at 0.0277 0.2168 0.2085
Cl ×2 at 0.3944 0.3232 0.9615
Cl ×2 at 0.8914 0.3205 0.9647
Cl ×2 at 0.8212 0.9602 0.1174
O ×2 at 0.9378 0.1120 0.4676
O ×2 at 0.7621 0.1846 0.6270
O ×2 at 0.5994 0.4073 0.5607
O ×2 at 0.2944 0.6727 0.6258
O ×2 at 0.4017 0.1763 0.6065
O ×2 at 0.2005 0.3335 0.3750
O ×2 at 0.0741 0.0844 0.6299
O ×2 at 0.7497 0.6237 0.2731
O ×2 at 0.4978 0.5255 0.7270
O ×2 at 0.9181 0.6003 0.4301
O ×2 at 0.6406 0.9446 0.5393
O ×2 at 0.9893 0.5061 0.7395
O ×2 at 0.7437 0.3733 0.7302
Volume 500.2 Å³ per formula unit, formation energy -36.28 eV per formula unit

---

Co6Te5O16
Space group Pnma (No. 62), 108 atoms in the conventional cell
Cell: a = 11.025 Å, b = 10.277 Å, c = 12.813 Å
Co ×8 at 0.7484 0.9307 0.4929
Co ×8 at 0.7488 0.4092 0.7295
Co ×8 at 0.4845 0.5739 0.6065
Te ×4 at 0.7186 0.7500 0.9919
Te ×4 at 0.0343 0.7500 0.1382
Te ×8 at 0.4914 0.0387 0.1368
Te ×4 at 0.3005 0.2500 0.3144
O ×8 at 0.8257 0.0575 0.1506
O ×8 at 0.5603 0.8874 0.4585
O ×8 at 0.3125 0.6111 0.5569
O ×8 at 0.4238 0.4827 0.7427
O ×8 at 0.3974 0.0432 0.9520
O ×4 at 0.2832 0.7500 0.9442
O ×8 at 0.1355 0.4186 0.6424
O ×4 at 0.4719 0.2500 0.3315
O ×4 at 0.7759 0.7500 0.1302
O ×4 at 0.1929 0.7500 0.1832
Volume 363.0 Å³ per formula unit, formation energy -33.35 eV per formula unit

---

Rb3Mo12PO40
Space group P-4n2 (No. 118), 112 atoms in the conventional cell
Cell: a = 11.607 Å, c = 11.593 Å
Rb ×2 at 0.5000 0.5000 0.0000
Rb ×4 at 0.5000 0.0000 0.5022
Mo ×8 at 0.7814 0.0134 0.2185
Mo ×8 at 0.2835 0.7164 0.4902
Mo ×8 at 0.5037 0.7154 0.7144
P ×2 at 0.5000 0.5000 0.5000
O ×8 at 0.1314 0.8776 0.2895
O ×8 at 0.5753 0.4229 0.4235
O ×8 at 0.8225 0.8110 0.4815
O ×8 at 0.7177 0.8600 0.8692
O ×8 at 0.6084 0.7476 0.4002
O ×8 at 0.6140 0.2044 0.3761
O ×8 at 0.1826 0.4846 0.1842
O ×8 at 0.1011 0.9052 0.7433
O ×8 at 0.4776 0.1827 0.1816
O ×8 at 0.7367 0.0861 0.9046
Volume 781.0 Å³ per formula unit, formation energy -116.72 eV per formula unit

* * *

Reactions of EuO with oxides of group 4 (±1.9 kcal/mol)

| element | reaction | energy per formula unit of product (kcal/mol) | change in volume (%) |
| --- | --- | --- | --- |
| Ti | TiO2 + EuO = EuTiO3 | −32 | −7.6 |
| Zr | ZrO2 + EuO = EuZrO3 | −17 | 0.5 |
| Hf | HfO2 + EuO = EuHfO3 | −13 | 2.7 |

* * *

Reactions of Nd2O3 with oxides of group 14 (±4 kcal/mol)

element: Si, Ge, Sn
reaction: 2 SiO2 + Nd2O3 → Nd2Si2O7, 2 GeO2 + Nd2O3 → Nd2Ge2O7, 2 SnO2 + Nd2O3 → Nd2Sn2O7
reaction energy per formula unit formed (kcal/mol): -34, -31, -32
change in volume (%): -13.3, 6.9, -5.6